Li3V2P3O12 polymorphs (calculated, ±7 meV/atom)

1) P2/c, 218.9 Å³ per formula unit, energy above the lowest 37 meV/atom; a = 8.399 Å, b = 8.583 Å, c = 12.158 Å, β = 92.6 °
   Li: 4 to 6 O at 2.03–2.37 Å
   V: 6 O at 1.91–2.06 Å
   P: 4 O at 1.50–1.56 Å
   O: 1 P at 1.50–1.56 Å, 1 V at 1.91–2.06 Å, 0 to 3 Li at 2.03–2.37 Å

2) P2_12_12, 222.9 Å³ per formula unit, energy above the lowest 6 meV/atom; a = 8.610 Å, b = 11.969 Å, c = 8.653 Å
   Li: 4 to 5 O at 1.86–2.30 Å
   V: 6 O at 1.90–2.08 Å
   P: 4 O at 1.50–1.55 Å
   O: 1 P at 1.50–1.55 Å, 0 to 2 Li at 1.86–2.30 Å, 1 V at 1.90–2.08 Å

3) P2_1/c, 213.9 Å³ per formula unit, energy above the lowest 0 meV/atom; a = 8.380 Å, b = 8.606 Å, c = 14.420 Å, β = 124.6 °
   Li: 4 O at 1.91–2.06 Å
   V: 6 O at 1.89–2.10 Å
   P: 4 O at 1.51–1.56 Å
   O: 1 P at 1.51–1.56 Å, 0 to 2 Li at 1.91–2.06 Å, 1 V at 1.89–2.10 Å

4) P-1, 196.2 Å³ per formula unit, energy above the lowest 28 meV/atom; a = 10.035 Å, b = 10.060 Å, c = 10.075 Å, α = 109.5 °, β = 109.4 °, γ = 109.3 °
   Li: 6 O at 2.12–2.45 Å
   V: 6 O at 1.97–2.01 Å
   P: 4 O at 1.53–1.55 Å
   O: 1 P at 1.53–1.55 Å, 1 V at 1.97–2.01 Å, 1 to 2 Li at 2.12–2.45 Å

5) C2, 246.6 Å³ per formula unit, energy above the lowest 100 meV/atom; a = 16.269 Å, b = 8.639 Å, c = 16.179 Å, β = 119.8 °
   Li: 3 to 4 O at 1.85–2.45 Å
   V: 5 to 6 O at 1.86–2.18 Å
   P: 4 O at 1.50–1.59 Å
   O: 1 P at 1.50–1.59 Å, 0 to 2 Li at 1.85–2.45 Å, 0 to 1 V at 1.86–2.18 Å

6) P1, 268.2 Å³ per formula unit, energy above the lowest 592 meV/atom; a = 9.141 Å, b = 10.582 Å, c = 11.336 Å, α = 82.5 °, β = 81.7 °, γ = 84.7 °
   Li: 3 to 5 O at 1.79–2.28 Å
   V: 4 to 6 O at 1.60–2.13 Å
   P: 2 to 3 O at 1.48–1.85 Å, 0 to 2 P at 2.16–2.34 Å
   O: 0 to 2 P at 1.48–1.85 Å, 0 to 2 V at 1.60–2.13 Å, 0 to 1 O at 1.39–1.50 Å, 0 to 3 Li at 1.79–2.28 Å

7) P2_1/c, 219.6 Å³ per formula unit, energy above the lowest 0 meV/atom; a = 8.589 Å, b = 8.538 Å, c = 14.633 Å, β = 125.1 °
   Li: 4 O at 1.92–2.12 Å
   V: 6 O at 1.90–2.12 Å
   P: 4 O at 1.49–1.55 Å
   O: 1 P at 1.49–1.55 Å, 0 to 2 Li at 1.92–2.12 Å, 1 V at 1.90–2.12 Å

8) R-3, 222.5 Å³ per formula unit, energy above the lowest 3 meV/atom; a = 8.300 Å, c = 22.375 Å
   Li: 4 O at 1.92–2.16 Å
   V: 6 O at 1.95–2.05 Å
   P: 4 O at 1.50–1.57 Å
   O: 1 P at 1.50–1.57 Å, 0 to 2 Li at 1.92–2.16 Å, 1 V at 1.95–2.05 Å